# Crystal structures (computed, from a machine-learned potential, ±0.05 eV per atom)

In2Nb3Cl9
Space group C2/m (No. 12), 56 atoms in the conventional cell
Cell: a = 10.766 Å, b = 15.280 Å, c = 9.445 Å, β = 116.91 °
Nb ×4 at 0.6044 0.0000 0.3622; neighbours 5 Cl at 2.45–2.56 Å
Nb ×8 at 0.3673 0.0950 0.3564; neighbours 5 Cl at 2.45–2.61 Å
In ×8 at 0.4014 0.3479 0.1663; neighbours 5 Cl at 2.97–3.41 Å
Cl ×4 at 0.5000 0.2242 0.5000; neighbours 2 Nb at 2.45 Å, 2 In at 3.41 Å
Cl ×8 at 0.7014 0.7163 0.1741; neighbours 1 Nb at 2.61 Å, 3 In at 2.97–3.34 Å
Cl ×8 at 0.2223 0.1130 0.4932; neighbours 2 Nb at 2.45 Å
Cl ×4 at 0.7361 0.0000 0.1946; neighbours 1 Nb at 2.56 Å, 2 In at 3.01 Å
Cl ×4 at 0.8165 0.0000 0.8387; neighbours 2 Nb at 2.47 Å
Cl ×8 at 0.4665 0.1127 0.1706; neighbours 2 Nb at 2.45 Å
Volume 346.4 Å³ per formula unit, formation energy -18.90 eV per formula unit

---

MgNiP2O7
Space group C2 (No. 5), 22 atoms in the conventional cell
Cell: a = 6.808 Å, b = 9.083 Å, c = 4.989 Å, β = 90.32 °
Mg ×2 at 0.5000 0.3259 0.0000; neighbours 6 O at 1.96–2.34 Å
Ni ×2 at 0.5000 0.5237 0.5000; neighbours 4 O at 1.94–1.98 Å
P ×4 at 0.2950 0.0269 0.9403; neighbours 4 O at 1.50–1.59 Å
O ×4 at 0.8236 0.0195 0.8051; neighbours 1 P at 1.51 Å, 1 Ni at 1.94 Å, 1 Mg at 2.34 Å
O ×4 at 0.3304 0.1775 0.8297; neighbours 1 P at 1.50 Å, 1 Mg at 1.96 Å
O ×4 at 0.8088 0.9237 0.2609; neighbours 1 P at 1.54 Å, 1 Ni at 1.98 Å, 1 Mg at 2.05 Å
O ×2 at 0.5000 0.9483 0.0000; neighbours 2 P at 1.59 Å
Volume 154.3 Å³ per formula unit, formation energy -25.86 eV per formula unit

---

YTaW2O8
Space group P2/c (No. 13), 24 atoms in the conventional cell
Cell: a = 5.086 Å, b = 5.593 Å, c = 10.643 Å, β = 112.71 °
Y ×2 at 0.5000 0.6977 0.7500; neighbours 8 O at 2.17–3.07 Å
Ta ×2 at 0.0000 0.3573 0.7500; neighbours 6 O at 1.97–2.02 Å
W ×4 at 0.2913 0.1228 0.5061; neighbours 6 O at 1.93–2.08 Å, 1 W at 2.57 Å
O ×4 at 0.7689 0.3603 0.8617; neighbours 1 Ta at 1.97 Å, 1 W at 2.04 Å, 1 Y at 2.36 Å
O ×4 at 0.2881 0.8727 0.3640; neighbours 1 Ta at 1.98 Å, 2 W at 2.05 Å, 1 Y at 3.07 Å
O ×4 at 0.2433 0.6190 0.8704; neighbours 1 W at 1.99 Å, 1 Ta at 2.02 Å, 1 Y at 2.20 Å
O ×4 at 0.8505 0.8830 0.9058; neighbours 2 W at 1.93–2.08 Å, 1 Y at 2.17 Å
Volume 139.6 Å³ per formula unit, formation energy -31.95 eV per formula unit

---

EuAlSi
Space group P-6m2 (No. 187), 3 atoms in the conventional cell
Cell: a = 4.210 Å, c = 4.520 Å
Eu ×1 at 0.3333 0.6667 0.0000; neighbours 6 Si at 3.32 Å, 6 Al at 3.32 Å, 8 Eu at 4.21–4.52 Å
Al ×1 at 0.0000 0.0000 0.5000; neighbours 3 Si at 2.43 Å, 6 Eu at 3.32 Å
Si ×1 at 0.6667 0.3333 0.5000; neighbours 3 Al at 2.43 Å, 6 Eu at 3.32 Å
Volume 69.4 Å³ per formula unit, formation energy -1.53 eV per formula unit

---

Sc2Ir5B2Ge
Space group P4/mbm (No. 127), 20 atoms in the conventional cell
Cell: a = 9.163 Å, c = 3.150 Å
Sc ×4 at 0.6751 0.1751 0.0000; neighbours 3 B at 2.61–2.78 Å, 10 Ir at 2.76–2.93 Å, 2 Sc at 3.15 Å, 2 Ge at 3.38 Å
Ge ×2 at 0.0000 0.0000 0.0000; neighbours 8 Ir at 2.60 Å, 4 Sc at 3.38 Å
B ×4 at 0.1233 0.6233 0.0000; neighbours 6 Ir at 2.22–2.24 Å, 3 Sc at 2.61–2.78 Å
Ir ×8 at 0.2146 0.0708 0.5000; neighbours 2 B at 2.22 Å, 2 Ge at 2.60 Å, 6 Ir at 2.69–3.15 Å, 4 Sc at 2.83–2.93 Å
Ir ×2 at 0.5000 0.0000 0.5000; neighbours 4 B at 2.24 Å, 6 Ir at 2.69–3.15 Å, 4 Sc at 2.76 Å
Volume 132.2 Å³ per formula unit, formation energy -7.80 eV per formula unit

---

Sr2GeS8O28
Space group P2_1/c (No. 14), 78 atoms in the conventional cell
Cell: a = 6.919 Å, b = 12.976 Å, c = 13.246 Å, β = 114.22 °
Sr ×4 at 0.3564 0.8645 0.6588; neighbours 9 O at 2.51–2.82 Å
Ge ×2 at 0.0000 0.5000 0.5000; neighbours 6 O at 1.85–1.87 Å
S ×4 at 0.2848 0.6498 0.4403; neighbours 4 O at 1.41–1.61 Å
S ×4 at 0.8156 0.9721 0.6056; neighbours 4 O at 1.43–1.70 Å
S ×4 at 0.8788 0.7212 0.4112; neighbours 4 O at 1.41–1.62 Å
S ×4 at 0.2659 0.5846 0.7299; neighbours 4 O at 1.42–1.56 Å
O ×4 at 0.3684 0.6181 0.3643; neighbours 1 S at 1.41 Å, 1 Sr at 2.70 Å
O ×4 at 0.2212 0.5827 0.8358; neighbours 2 S at 1.56–1.70 Å
O ×4 at 0.4612 0.5345 0.7497; neighbours 1 S at 1.42 Å, 1 Sr at 2.58 Å
O ×4 at 0.2479 0.5598 0.5019; neighbours 1 S at 1.51 Å, 1 Ge at 1.87 Å
O ×4 at 0.6960 0.8959 0.6335; neighbours 1 S at 1.43 Å, 1 Sr at 2.54 Å
O ×4 at 0.0477 0.6866 0.3615; neighbours 2 S at 1.61 Å
O ×4 at 0.0810 0.5227 0.6498; neighbours 1 S at 1.51 Å, 1 Ge at 1.85 Å
O ×4 at 0.3882 0.7308 0.5152; neighbours 1 S at 1.42 Å, 1 Sr at 2.65 Å
O ×4 at 0.8590 0.6264 0.4714; neighbours 1 S at 1.50 Å, 1 Ge at 1.87 Å
O ×4 at 0.6910 0.7389 0.3152; neighbours 1 S at 1.41 Å, 1 Sr at 2.74 Å
O ×4 at 0.9712 0.8034 0.4862; neighbours 1 S at 1.42 Å, 1 Sr at 2.82 Å
O ×4 at 0.0403 0.9592 0.6588; neighbours 1 S at 1.43 Å, 1 Sr at 2.51 Å
O ×4 at 0.7315 0.0038 0.4926; neighbours 1 S at 1.43 Å, 1 Sr at 2.51 Å
O ×4 at 0.2461 0.6903 0.6987; neighbours 1 S at 1.42 Å, 1 Sr at 2.51 Å
Volume 542.2 Å³ per formula unit, formation energy -68.56 eV per formula unit

---

LaMnCrO6
Space group P1 (No. 1), 9 atoms in the conventional cell
Cell: a = 5.249 Å, b = 5.249 Å, c = 5.343 Å, α = 119.28 °, β = 90.13 °, γ = 119.91 °
La ×1 at 0.7467 0.4907 0.7261; neighbours 12 O at 2.48–2.79 Å
Mn ×1 at 0.4894 0.9763 0.9551; neighbours 6 O at 1.78–2.03 Å
Cr ×1 at 0.9867 0.9703 0.4456; neighbours 6 O at 1.73–2.03 Å
O ×1 at 0.2802 0.5051 0.7568; neighbours 1 Mn at 1.78 Å, 1 Cr at 2.03 Å, 2 La at 2.49–2.77 Å
O ×1 at 0.2246 0.9840 0.7542; neighbours 1 Mn at 1.78 Å, 1 Cr at 2.02 Å, 2 La at 2.48–2.78 Å
O ×1 at 0.7853 0.0390 0.2567; neighbours 1 Cr at 1.73 Å, 1 Mn at 2.02 Å, 2 La at 2.57–2.79 Å
O ×1 at 0.2572 0.9861 0.2580; neighbours 1 Cr at 1.73 Å, 1 Mn at 2.02 Å, 2 La at 2.56–2.79 Å
O ×1 at 0.7588 0.0363 0.7522; neighbours 1 Mn at 1.78 Å, 1 Cr at 2.03 Å, 2 La at 2.49–2.77 Å
O ×1 at 0.7312 0.5124 0.2539; neighbours 1 Cr at 1.73 Å, 1 Mn at 2.03 Å, 2 La at 2.58–2.77 Å
Volume 105.2 Å³ per formula unit, formation energy -19.96 eV per formula unit

---

MgCoFe2Ti3P6O24
Space group P1 (No. 1), 37 atoms in the conventional cell
Cell: a = 8.366 Å, b = 8.490 Å, c = 8.545 Å, α = 61.27 °, β = 61.36 °, γ = 62.14 °
Mg ×1 at 0.7569 0.3549 0.1344; neighbours 6 O at 2.00–2.36 Å
Ti ×1 at 0.6431 0.6505 0.6411; neighbours 6 O at 1.86–2.03 Å
Ti ×1 at 0.8588 0.8636 0.8552; neighbours 6 O at 1.96–2.05 Å
Ti ×1 at 0.3496 0.3488 0.3597; neighbours 6 O at 1.87–2.14 Å
Fe ×1 at 0.0109 0.9877 0.9970; neighbours 6 O at 2.06–2.27 Å
Fe ×1 at 0.4903 0.4974 0.5184; neighbours 6 O at 2.12–2.35 Å
Co ×1 at 0.1507 0.1361 0.1521; neighbours 6 O at 1.94–2.35 Å
P ×1 at 0.9368 0.5438 0.2480; neighbours 4 O at 1.50–1.56 Å
P ×1 at 0.5589 0.2538 0.9563; neighbours 4 O at 1.48–1.56 Å
P ×1 at 0.2529 0.9461 0.5428; neighbours 4 O at 1.49–1.56 Å
P ×1 at 0.7511 0.0465 0.4575; neighbours 4 O at 1.49–1.57 Å
P ×1 at 0.4553 0.7556 0.0414; neighbours 4 O at 1.50–1.57 Å
P ×1 at 0.0401 0.4655 0.7427; neighbours 4 O at 1.50–1.55 Å
O ×1 at 0.5499 0.3201 0.1008; neighbours 1 P at 1.55 Å, 1 Mg at 2.05 Å, 1 Ti at 2.08 Å
O ×1 at 0.3319 0.1034 0.4851; neighbours 1 P at 1.53 Å, 1 Ti at 1.87 Å
O ×1 at 0.1087 0.4740 0.3056; neighbours 1 P at 1.50 Å, 1 Ti at 1.95 Å
O ×1 at 0.9366 0.7367 0.0919; neighbours 1 P at 1.54 Å, 1 Ti at 2.05 Å, 1 Fe at 2.16 Å
O ×1 at 0.9358 0.4011 0.1885; neighbours 1 P at 1.53 Å, 1 Mg at 2.00 Å, 1 Co at 2.18 Å
O ×1 at 0.7435 0.5729 0.4125; neighbours 1 P at 1.56 Å, 1 Ti at 2.03 Å, 1 Fe at 2.14 Å
O ×1 at 0.7518 0.0952 0.9344; neighbours 1 P at 1.54 Å, 1 Ti at 2.04 Å, 1 Fe at 2.15 Å
O ×1 at 0.5730 0.4135 0.7607; neighbours 1 P at 1.56 Å, 1 Ti at 2.00 Å, 1 Fe at 2.18 Å
O ×1 at 0.8184 0.0130 0.6067; neighbours 1 P at 1.49 Å, 1 Ti at 1.98 Å
O ×1 at 0.4099 0.7501 0.5760; neighbours 1 P at 1.56 Å, 1 Ti at 1.97 Å, 1 Fe at 2.15 Å
O ×1 at 0.8964 0.0676 0.2547; neighbours 1 P at 1.55 Å, 1 Mg at 2.11 Å, 1 Co at 2.12 Å, 1 Fe at 2.24 Å
O ×1 at 0.6035 0.8332 0.0045; neighbours 1 P at 1.50 Å, 1 Ti at 1.96 Å
O ×1 at 0.3866 0.2026 0.0145; neighbours 1 P at 1.48 Å, 1 Co at 1.94 Å
O ×1 at 0.0984 0.9411 0.7375; neighbours 1 P at 1.54 Å, 1 Ti at 2.03 Å, 1 Fe at 2.15 Å
O ×1 at 0.5994 0.2474 0.4282; neighbours 1 P at 1.57 Å, 1 Ti at 2.11 Å, 1 Mg at 2.15 Å, 1 Fe at 2.24 Å
O ×1 at 0.1894 0.9676 0.3960; neighbours 1 P at 1.49 Å, 1 Co at 1.96 Å
O ×1 at 0.4611 0.5803 0.2258; neighbours 1 P at 1.57 Å, 1 Ti at 2.14 Å, 1 Fe at 2.35 Å, 1 Mg at 2.36 Å
O ×1 at 0.2566 0.8986 0.0563; neighbours 1 P at 1.52 Å, 1 Fe at 2.06 Å, 1 Co at 2.18 Å
O ×1 at 0.2421 0.4302 0.5966; neighbours 1 P at 1.54 Å, 1 Ti at 2.10 Å, 1 Fe at 2.12 Å
O ×1 at 0.0030 0.6187 0.8083; neighbours 1 P at 1.50 Å, 1 Ti at 1.98 Å
O ×1 at 0.0119 0.2845 0.9132; neighbours 1 P at 1.55 Å, 1 Mg at 2.12 Å, 1 Fe at 2.27 Å, 1 Co at 2.35 Å
O ×1 at 0.8902 0.5250 0.6535; neighbours 1 P at 1.54 Å, 1 Ti at 1.86 Å
O ×1 at 0.6743 0.8904 0.5088; neighbours 1 P at 1.53 Å, 1 Ti at 1.87 Å
O ×1 at 0.5209 0.6824 0.8789; neighbours 1 P at 1.55 Å, 1 Ti at 1.88 Å
Volume 444.4 Å³ per formula unit, formation energy -95.19 eV per formula unit

---

# Crystal structures (±3 kJ/mol per atom)

Fe2Mo3O12
Space group P1 (No. 1), 68 atoms in the conventional cell
Cell: a = 8.037 Å, b = 9.522 Å, c = 10.574 Å, α = 88.40 °, β = 89.96 °, γ = 89.93 °
Fe: neighbours 5 to 7 O at 1.91–2.56 Å, 0 to 1 Mo at 2.76 Å
Mo: neighbours 4 to 6 O at 1.68–2.43 Å, 0 to 1 Fe at 2.76 Å
O: neighbours 0 to 2 Mo at 1.68–2.43 Å, 0 to 3 Fe at 1.91–2.56 Å, 0 to 1 O at 1.45–1.46 Å
Volume 202.2 Å³ per formula unit, formation energy -2660 kJ/mol

KAlF4
Space group P4/mmm (No. 123), 6 atoms in the conventional cell
Cell: a = 3.599 Å, c = 6.144 Å
K ×1 at 0.0000 0.0000 0.0000; neighbours 8 F at 2.86 Å
Al ×1 at 0.5000 0.5000 0.5000; neighbours 6 F at 1.76–1.80 Å
F ×2 at 0.5000 0.5000 0.7869; neighbours 1 Al at 1.76 Å, 4 K at 2.86 Å
F ×2 at 0.5000 0.0000 0.5000; neighbours 2 Al at 1.80 Å
Volume 79.6 Å³ per formula unit, formation energy -2130 kJ/mol